# Relaxed crystal structures (computed, from a machine-learned potential, ±0.7 kcal/mol per atom)

### ZnCu2GeS4
Space group Pmn2_1 (No. 31), 16 atoms in the conventional cell
Cell: a = 7.403 Å, b = 6.498 Å, c = 6.172 Å
Zn ×2 at 0.0000 0.6544 0.9982; neighbours 4 S at 2.32–2.36 Å
Cu ×4 at 0.2484 0.8284 0.5082; neighbours 4 S at 2.29–2.32 Å
Ge ×2 at 0.0000 0.3316 0.4989; neighbours 4 S at 2.22 Å
S ×2 at 0.0000 0.3224 0.8595; neighbours 1 Ge at 2.23 Å, 2 Cu at 2.30 Å, 1 Zn at 2.32 Å
S ×2 at 0.0000 0.6529 0.3784; neighbours 1 Ge at 2.22 Å, 2 Cu at 2.31 Å, 1 Zn at 2.35 Å
S ×4 at 0.2574 0.8368 0.8787; neighbours 1 Ge at 2.23 Å, 2 Cu at 2.29–2.32 Å, 1 Zn at 2.36 Å
Volume 148.5 Å³ per formula unit, formation energy -115 kcal/mol

### ZnCu2GeS4
Space group I-42m (No. 121), 16 atoms in the conventional cell
Cell: a = 5.279 Å, c = 10.633 Å
Zn ×2 at 0.5000 0.5000 0.5000; neighbours 4 S at 2.35 Å
Cu ×4 at 0.0000 0.5000 0.2500; neighbours 4 S at 2.29 Å
Ge ×2 at 0.5000 0.5000 0.0000; neighbours 4 S at 2.23 Å
S ×8 at 0.2601 0.7399 0.1251; neighbours 1 Ge at 2.23 Å, 2 Cu at 2.29 Å, 1 Zn at 2.35 Å
Volume 148.1 Å³ per formula unit, formation energy -115 kcal/mol